# Crystal structures (calculated, ±5 kJ/mol per atom)

### Li3BiN2
Space group P1 (No. 1), 24 atoms in the conventional cell
Cell: a = 6.527 Å, b = 6.885 Å, c = 7.889 Å, α = 78.49 °, β = 78.88 °, γ = 74.89 °
Li ×1; neighbours 4 N at 2.02–2.23 Å
Li ×1; neighbours 4 N at 2.05–2.34 Å
Li ×1; neighbours 3 N at 1.97–2.17 Å
Li ×1; neighbours 3 N at 2.02–2.13 Å
Li ×1; neighbours 3 N at 1.96–2.14 Å
Li ×1; neighbours 3 N at 1.98–2.02 Å
Li ×1; neighbours 3 N at 1.92–2.08 Å
Li ×1; neighbours 3 N at 2.01–2.10 Å
Li ×1; neighbours 3 N at 1.96–2.10 Å
Li ×1; neighbours 4 N at 1.93–2.39 Å
Li ×1; neighbours 3 N at 1.98–2.08 Å
Li ×1; neighbours 3 N at 1.94–2.08 Å
Bi ×1; neighbours 3 N at 2.14–2.27 Å
Bi ×1; neighbours 3 N at 2.09–2.26 Å
Bi ×1; neighbours 3 N at 2.13–2.25 Å
Bi ×1; neighbours 3 N at 2.14–2.28 Å
N ×1; neighbours 4 Li at 1.94–2.13 Å, 2 Bi at 2.20–2.25 Å
N ×1; neighbours 6 Li at 2.01–2.17 Å, 1 Bi at 2.14 Å
N ×1; neighbours 5 Li at 1.93–2.05 Å, 1 Bi at 2.09 Å
N ×1; neighbours 5 Li at 1.98–2.34 Å, 2 Bi at 2.26 Å
N ×1; neighbours 5 Li at 1.92–2.14 Å, 1 Bi at 2.13 Å
N ×1; neighbours 4 Li at 2.00–2.24 Å, 2 Bi at 2.25 Å
N ×1; neighbours 6 Li at 1.96–2.39 Å, 1 Bi at 2.14 Å
N ×1; neighbours 4 Li at 2.02–2.23 Å, 2 Bi at 2.24–2.28 Å
Volume 82.9 Å³ per formula unit, formation energy -91 kJ/mol

### LiBi4Nb3O14
Space group C2/c (No. 15), 88 atoms in the conventional cell
Cell: a = 13.014 Å, b = 7.657 Å, c = 12.146 Å, β = 101.70 °
Li ×4; neighbours 4 O at 1.96–2.04 Å
Nb ×8; neighbours 6 O at 1.86–2.19 Å
Nb ×4; neighbours 6 O at 1.88–2.09 Å
Bi ×8; neighbours 7 O at 2.16–2.79 Å
Bi ×8; neighbours 7 O at 2.17–2.70 Å
O ×8; neighbours 1 Nb at 2.00 Å, 3 Bi at 2.20–2.70 Å
O ×8; neighbours 1 Li at 1.96 Å, 3 Bi at 2.16–2.51 Å
O ×8; neighbours 1 Nb at 1.90 Å, 2 Bi at 2.17–2.79 Å
O ×8; neighbours 1 Nb at 2.07 Å, 3 Bi at 2.22–2.66 Å
O ×8; neighbours 2 Nb at 1.88–2.07 Å, 1 Bi at 2.68 Å
O ×8; neighbours 2 Nb at 1.91–2.09 Å, 1 Li at 2.04 Å, 1 Bi at 2.75 Å
O ×8; neighbours 2 Nb at 1.86–2.19 Å, 1 Bi at 2.63 Å
Volume 296.3 Å³ per formula unit, formation energy -4519 kJ/mol